Crystal structures (computed, machine-learned potential, ±0.03 eV/atom)

### Li2FeBO4
Space group Pmn2_1 (No. 31), 16 atoms in the conventional cell
Cell: a = 5.718 Å, b = 5.274 Å, c = 4.703 Å
Li ×4 at 0.7469 0.3385 0.9929
Fe ×2 at 0.0000 0.8588 0.9958
B ×2 at 0.0000 0.1733 0.5028
O ×2 at 0.0000 0.1721 0.8162
O ×2 at 0.0000 0.9055 0.3948
O ×4 at 0.7147 0.6928 0.9023
Volume 70.9 Å³ per formula unit, formation energy -2.265 eV/atom

### Li3FeB2O6
Space group P2_1/c (No. 14), 48 atoms in the conventional cell
Cell: a = 5.649 Å, b = 8.110 Å, c = 10.786 Å, β = 117.85 °
Li ×4 at 0.1321 0.7544 0.5999
Li ×4 at 0.6086 0.7303 0.1183
Li ×4 at 0.2248 0.5816 0.8635
Fe ×4 at 0.5903 0.5813 0.3608
B ×4 at 0.1038 0.8865 0.8556
B ×4 at 0.7010 0.9175 0.3974
O ×4 at 0.2300 0.8016 0.7932
O ×4 at 0.1621 0.4278 0.7196
O ×4 at 0.2527 0.9210 0.9958
O ×4 at 0.7533 0.7761 0.4808
O ×4 at 0.6286 0.8946 0.2573
O ×4 at 0.6960 0.0693 0.4488
Volume 109.2 Å³ per formula unit, formation energy -2.366 eV/atom

### LiFe2B2O6
Space group Cc (No. 9), 44 atoms in the conventional cell
Cell: a = 5.175 Å, b = 9.004 Å, c = 9.842 Å, β = 90.11 °
Li ×4 at 0.8456 0.0141 0.1642
Fe ×4 at 0.6591 0.1691 0.8806
Fe ×4 at 0.3372 0.1512 0.6289
B ×4 at 0.1622 0.3329 0.8749
B ×4 at 0.8351 0.3280 0.6286
O ×4 at 0.7608 0.0287 0.3585
O ×4 at 0.2313 0.3075 0.1701
O ×4 at 0.5934 0.1689 0.0858
O ×4 at 0.1937 0.0464 0.1315
O ×4 at 0.4176 0.1884 0.4247
O ×4 at 0.8092 0.2881 0.3369
Volume 114.7 Å³ per formula unit, formation energy -2.192 eV/atom

### Li5Fe8B8O24
Space group P1 (No. 1), 45 atoms in the conventional cell
Cell: a = 5.178 Å, b = 8.926 Å, c = 11.018 Å, α = 66.78 °, β = 77.53 °, γ = 89.95 °
Li ×1 at 0.8385 0.1624 0.6523
Li ×1 at 0.3936 0.0462 0.9113
Li ×1 at 0.0721 0.4346 0.1634
Li ×1 at 0.8845 0.5570 0.8973
Li ×1 at 0.3567 0.6976 0.5990
Fe ×1 at 0.5907 0.2697 0.1360
Fe ×1 at 0.9034 0.2295 0.8788
Fe ×1 at 0.1475 0.1400 0.3815
Fe ×1 at 0.3592 0.3400 0.6238
Fe ×1 at 0.6541 0.6460 0.3724
Fe ×1 at 0.8474 0.8410 0.6299
Fe ×1 at 0.1038 0.7850 0.1404
Fe ×1 at 0.3892 0.7173 0.8842
B ×1 at 0.3533 0.0107 0.6314
B ×1 at 0.1096 0.1163 0.1219
B ×1 at 0.8512 0.5122 0.6347
B ×1 at 0.6039 0.6019 0.1280
B ×1 at 0.1508 0.4800 0.3781
B ×1 at 0.3903 0.3912 0.8764
B ×1 at 0.6391 0.9704 0.3846
B ×1 at 0.9018 0.8977 0.8789
O ×1 at 0.8798 0.1465 0.0742
O ×1 at 0.5193 0.1144 0.3423
O ×1 at 0.7798 0.0413 0.8606
O ×1 at 0.4925 0.1333 0.6398
O ×1 at 0.1141 0.0394 0.5889
O ×1 at 0.1885 0.2226 0.1747
O ×1 at 0.7514 0.4830 0.1061
O ×1 at 0.9488 0.3574 0.6715
O ×1 at 0.2884 0.2716 0.8430
O ×1 at 0.3843 0.4721 0.4200
O ×1 at 0.0434 0.3489 0.3655
O ×1 at 0.6366 0.3732 0.9086
O ×1 at 0.3534 0.6189 0.1020
O ×1 at 0.6163 0.5331 0.5919
O ×1 at 0.7099 0.7062 0.1741
O ×1 at 0.0272 0.6226 0.3493
O ×1 at 0.2486 0.5159 0.8820
O ×1 at 0.7871 0.7812 0.8490
O ×1 at 0.8788 0.9716 0.4197
O ×1 at 0.5171 0.8279 0.3986
O ×1 at 0.9849 0.6338 0.6473
O ×1 at 0.2588 0.9974 0.1092
O ×1 at 0.4434 0.8574 0.6646
O ×1 at 0.1370 0.8789 0.9191
Volume 454.9 Å³ per formula unit, formation energy -2.203 eV/atom

### LiFe2B2O6
Space group P1 (No. 1), 44 atoms in the conventional cell
Cell: a = 5.181 Å, b = 8.903 Å, c = 9.892 Å, α = 89.75 °, β = 89.30 °, γ = 89.73 °
Li ×1 at 0.6614 0.9876 0.8483
Li ×1 at 0.3460 0.0166 0.1422
Li ×1 at 0.8489 0.5032 0.5915
Li ×1 at 0.1632 0.5049 0.8930
Fe ×1 at 0.8411 0.8257 0.1146
Fe ×1 at 0.1630 0.8339 0.3685
Fe ×1 at 0.6664 0.6535 0.8678
Fe ×1 at 0.3431 0.6664 0.6137
Fe ×1 at 0.6567 0.3296 0.3659
Fe ×1 at 0.8443 0.1622 0.6269
Fe ×1 at 0.3301 0.3545 0.1280
Fe ×1 at 0.1673 0.1615 0.8727
B ×1 at 0.8413 0.8302 0.6214
B ×1 at 0.6726 0.6612 0.3658
B ×1 at 0.1745 0.8316 0.8727
B ×1 at 0.3278 0.6763 0.1115
B ×1 at 0.6672 0.3307 0.8683
B ×1 at 0.3303 0.3325 0.6225
B ×1 at 0.8375 0.1605 0.1237
B ×1 at 0.1596 0.1699 0.3706
O ×1 at 0.7321 0.9646 0.6534
O ×1 at 0.9140 0.8271 0.9125
O ×1 at 0.3095 0.9606 0.8838
O ×1 at 0.8159 0.7804 0.3140
O ×1 at 0.7196 0.6974 0.6541
O ×1 at 0.2129 0.8114 0.1545
O ×1 at 0.0808 0.8237 0.5596
O ×1 at 0.5855 0.6804 0.0764
O ×1 at 0.7823 0.5249 0.3885
O ×1 at 0.4198 0.6865 0.4013
O ×1 at 0.2890 0.7004 0.8284
O ×1 at 0.8152 0.4556 0.8587
O ×1 at 0.1862 0.5516 0.0970
O ×1 at 0.6983 0.2829 0.1717
O ×1 at 0.5925 0.3221 0.5846
O ×1 at 0.2054 0.4656 0.6238
O ×1 at 0.4119 0.3355 0.9093
O ×1 at 0.9111 0.1820 0.4258
O ×1 at 0.7783 0.1927 0.8317
O ×1 at 0.2936 0.2997 0.3425
O ×1 at 0.2025 0.2023 0.6602
O ×1 at 0.7132 0.0249 0.1134
O ×1 at 0.0933 0.1749 0.0871
O ×1 at 0.2617 0.0338 0.3396
Volume 114.1 Å³ per formula unit, formation energy -2.186 eV/atom

### Li3Fe4B4O12
Space group P1 (No. 1), 46 atoms in the conventional cell
Cell: a = 5.149 Å, b = 8.886 Å, c = 11.078 Å, α = 67.41 °, β = 77.13 °, γ = 89.92 °
Li ×1 at 0.9707 0.9650 0.3979
Li ×1 at 0.6992 0.7238 0.9169
Li ×1 at 0.5143 0.4947 0.6628
Li ×1 at 0.4698 0.4599 0.4122
Li ×1 at 0.0217 0.9992 0.6592
Li ×1 at 0.2424 0.2509 0.1578
Fe ×1 at 0.9612 0.6451 0.3747
Fe ×1 at 0.7334 0.0768 0.8821
Fe ×1 at 0.5265 0.8379 0.6308
Fe ×1 at 0.7564 0.4497 0.1349
Fe ×1 at 0.2253 0.5441 0.8857
Fe ×1 at 0.4755 0.1488 0.3824
Fe ×1 at 0.0339 0.3500 0.6345
Fe ×1 at 0.2600 0.9227 0.1302
B ×1 at 0.9816 0.3131 0.3777
B ×1 at 0.7335 0.4025 0.8755
B ×1 at 0.5237 0.1840 0.6308
B ×1 at 0.7638 0.1058 0.1314
B ×1 at 0.4762 0.8088 0.3767
B ×1 at 0.2336 0.8930 0.8779
B ×1 at 0.0235 0.6872 0.6235
B ×1 at 0.2704 0.6031 0.1257
O ×1 at 0.9757 0.9153 0.8616
O ×1 at 0.8968 0.2874 0.8481
O ×1 at 0.8317 0.5163 0.9146
O ×1 at 0.9180 0.8343 0.6089
O ×1 at 0.8945 0.5736 0.5943
O ×1 at 0.7566 0.1539 0.6784
O ×1 at 0.7326 0.3394 0.3505
O ×1 at 0.4826 0.3990 0.8585
O ×1 at 0.3775 0.7788 0.8451
O ×1 at 0.5893 0.9203 0.4133
O ×1 at 0.5861 0.6687 0.3841
O ×1 at 0.3548 0.9895 0.9273
O ×1 at 0.6392 0.0104 0.0816
O ×1 at 0.4165 0.3290 0.6133
O ×1 at 0.4076 0.0692 0.5990
O ×1 at 0.6188 0.2184 0.1664
O ×1 at 0.5371 0.6280 0.1103
O ×1 at 0.2602 0.6550 0.6623
O ×1 at 0.2385 0.8416 0.3324
O ×1 at 0.1018 0.4202 0.4163
O ×1 at 0.1045 0.1798 0.3674
O ×1 at 0.1610 0.4771 0.1025
O ×1 at 0.1045 0.7106 0.1618
O ×1 at 0.0214 0.0843 0.1438
Volume 227.1 Å³ per formula unit, formation energy -2.215 eV/atom

* * *

Crystal structure (±3 kJ/mol per atom)

### LiFe8B8O24
Space group P1 (No. 1), 41 atoms in the conventional cell
Cell: a = 5.127 Å, b = 9.014 Å, c = 11.142 Å, α = 113.62 °, β = 101.81 °, γ = 90.78 °
Li ×1 at 0.3356 0.0125 0.3634; neighbours 5 O at 1.89–2.34 Å
Fe ×1 at 0.6539 0.6546 0.6268; neighbours 5 O at 1.82–2.04 Å
Fe ×1 at 0.3927 0.0745 0.1266; neighbours 5 O at 1.85–2.09 Å
Fe ×1 at 0.8297 0.8315 0.3712; neighbours 5 O at 1.91–2.15 Å
Fe ×1 at 0.1071 0.4291 0.8659; neighbours 5 O at 1.83–2.04 Å
Fe ×1 at 0.8870 0.5625 0.1218; neighbours 5 O at 1.83–2.05 Å
Fe ×1 at 0.1352 0.1387 0.6165; neighbours 5 O at 1.85–2.04 Å
Fe ×1 at 0.3528 0.3639 0.3773; neighbours 5 O at 1.83–2.05 Å
Fe ×1 at 0.6149 0.9376 0.8748; neighbours 5 O at 1.83–2.02 Å
B ×1 at 0.6408 0.3081 0.6134; neighbours 3 O at 1.35–1.39 Å
B ×1 at 0.3873 0.3930 0.1204; neighbours 3 O at 1.33–1.40 Å
B ×1 at 0.8534 0.1836 0.3743; neighbours 3 O at 1.34–1.41 Å
B ×1 at 0.1148 0.1072 0.8712; neighbours 3 O at 1.33–1.39 Å
B ×1 at 0.1571 0.8133 0.6274; neighbours 3 O at 1.34–1.39 Å
B ×1 at 0.8892 0.8988 0.1297; neighbours 3 O at 1.36–1.39 Å
B ×1 at 0.3303 0.6892 0.3736; neighbours 3 O at 1.35–1.40 Å
B ×1 at 0.6106 0.6038 0.8708; neighbours 3 O at 1.34–1.39 Å
O ×1 at 0.1560 0.9454 0.1590; neighbours 1 B at 1.36 Å, 1 Fe at 1.85 Å, 1 Li at 2.10 Å
O ×1 at 0.2995 0.2965 0.1793; neighbours 1 B at 1.40 Å, 2 Fe at 1.94–2.00 Å
O ×1 at 0.1966 0.4642 0.0605; neighbours 1 B at 1.38 Å, 2 Fe at 1.94–2.01 Å
O ×1 at 0.4605 0.8214 0.3761; neighbours 1 B at 1.35 Å, 1 Li at 1.89 Å, 1 Fe at 1.91 Å
O ×1 at 0.4653 0.5908 0.4304; neighbours 1 B at 1.40 Å, 2 Fe at 1.93–2.04 Å
O ×1 at 0.5723 0.1689 0.3317; neighbours 1 B at 1.41 Å, 1 Li at 2.03 Å, 2 Fe at 2.05–2.09 Å
O ×1 at 0.9126 0.3204 0.6676; neighbours 1 B at 1.38 Å, 2 Fe at 1.97–2.04 Å
O ×1 at 0.6457 0.4113 0.1220; neighbours 1 B at 1.33 Å, 1 Fe at 1.83 Å
O ×1 at 0.7928 0.7815 0.1627; neighbours 1 B at 1.37 Å, 2 Fe at 1.93–2.15 Å
O ×1 at 0.0431 0.9154 0.5719; neighbours 1 B at 1.38 Å, 2 Fe at 1.90–2.10 Å
O ×1 at 0.0065 0.6930 0.6309; neighbours 1 B at 1.34 Å, 1 Fe at 1.82 Å
O ×1 at 0.7063 0.9777 0.0716; neighbours 1 B at 1.39 Å, 2 Fe at 1.93–2.02 Å
O ×1 at 0.3015 0.0343 0.9336; neighbours 1 B at 1.39 Å, 2 Fe at 1.94–1.98 Å
O ×1 at 0.0073 0.3044 0.3737; neighbours 1 B at 1.34 Å, 1 Fe at 1.83 Å
O ×1 at 0.9641 0.0690 0.4171; neighbours 1 B at 1.38 Å, 2 Fe at 2.04–2.06 Å, 1 Li at 2.12 Å
O ×1 at 0.2121 0.2055 0.8172; neighbours 1 B at 1.39 Å, 2 Fe at 1.98–2.02 Å
O ×1 at 0.3475 0.5753 0.8593; neighbours 1 B at 1.34 Å, 1 Fe at 1.83 Å
O ×1 at 0.0615 0.6459 0.3161; neighbours 1 B at 1.37 Å, 2 Fe at 1.98–2.03 Å
O ×1 at 0.4336 0.8371 0.6782; neighbours 1 B at 1.39 Å, 2 Fe at 1.97–2.01 Å
O ×1 at 0.5454 0.4268 0.5712; neighbours 1 B at 1.39 Å, 2 Fe at 1.93–2.02 Å
O ×1 at 0.4722 0.1800 0.5930; neighbours 1 B at 1.35 Å, 1 Fe at 1.85 Å, 1 Li at 2.34 Å
O ×1 at 0.7949 0.5212 0.9223; neighbours 1 B at 1.38 Å, 2 Fe at 1.92–2.05 Å
O ×1 at 0.7088 0.7143 0.8280; neighbours 1 B at 1.39 Å, 2 Fe at 1.96–2.04 Å
O ×1 at 0.8541 0.0823 0.8644; neighbours 1 B at 1.33 Å, 1 Fe at 1.83 Å
Volume 459.1 Å³ per formula unit, formation energy -8363 kJ/mol